Relaxed crystal structure (calculated, from a machine-learned potential, ±0.7 kcal/mol per atom)

### Eu3YMn4O12
Space group Pm (No. 6), 20 atoms in the conventional cell
Cell: a = 5.305 Å, b = 7.390 Å, c = 5.848 Å, β = 90.02 °
Eu ×1 at 0.0167 0.5000 0.9191
Eu ×1 at 0.5163 0.0000 0.5793
Eu ×1 at 0.9834 0.0000 0.0811
Y ×1 at 0.4830 0.5000 0.4164
Mn ×2 at 0.9995 0.2515 0.4994
Mn ×2 at 0.5008 0.7493 0.0003
O ×2 at 0.2063 0.3015 0.1772
O ×2 at 0.2978 0.6964 0.6709
O ×2 at 0.7971 0.7994 0.8261
O ×2 at 0.7037 0.2011 0.3249
O ×1 at 0.6038 0.5000 0.0373
O ×1 at 0.8880 0.5000 0.5332
O ×1 at 0.3971 0.0000 0.9669
O ×1 at 0.1014 0.0000 0.4692
Volume 229.3 Å³ per formula unit, formation energy -1327 kcal/mol


Relaxed crystal structure (±3 kJ/mol per atom)

### Eu2Mo3O12
Space group Pba2 (No. 32), 68 atoms in the conventional cell
Cell: a = 10.366 Å, b = 10.416 Å, c = 10.714 Å
Eu ×4 at 0.1883 0.0053 0.7377
Eu ×4 at 0.4916 0.1879 0.2636
Mo ×4 at 0.2052 0.0128 0.3569
Mo ×4 at 0.0030 0.2931 0.6430
Mo ×4 at 0.2414 0.2578 0.0001
O ×4 at 0.1910 0.0098 0.5195
O ×4 at 0.1592 0.1664 0.3065
O ×4 at 0.1285 0.4934 0.3127
O ×4 at 0.3877 0.3898 0.2903
O ×4 at 0.1600 0.3443 0.6781
O ×4 at 0.4747 0.1958 0.4822
O ×4 at 0.3856 0.1162 0.7214
O ×4 at 0.4932 0.3722 0.6907
O ×4 at 0.1233 0.3315 0.0935
O ×4 at 0.3185 0.3746 0.9076
O ×4 at 0.3532 0.1801 0.0980
O ×4 at 0.1670 0.1458 0.9005
Volume 289.2 Å³ per formula unit, formation energy -4097 kJ/mol